# Crystal structures (calculated, machine-learned potential, ±0.05 eV per atom)

CH5BN2
Space group Pna2_1 (No. 33), 36 atoms in the conventional cell
Cell: a = 7.786 Å, b = 6.320 Å, c = 6.771 Å
B ×4; neighbours 2 H at 1.20 Å, 1 N at 1.58 Å, 1 C at 1.59 Å
H ×4; neighbours 1 N at 1.02 Å
H ×4; neighbours 1 N at 1.02 Å
H ×4; neighbours 1 N at 1.02 Å
H ×4; neighbours 1 B at 1.21 Å
H ×4; neighbours 1 B at 1.20 Å
C ×4; neighbours 1 N at 1.16 Å, 1 B at 1.59 Å
N ×4; neighbours 3 H at 1.02 Å, 1 B at 1.58 Å
N ×4; neighbours 1 C at 1.16 Å
Volume 83.3 Å³ per formula unit, formation energy -1.93 eV per formula unit

---

LaCrTeO6
Space group P-1 (No. 2), 9 atoms in the conventional cell
Cell: a = 4.704 Å, b = 4.732 Å, c = 6.043 Å, α = 103.69 °, β = 107.41 °, γ = 105.10 °
La ×1; neighbours 10 O at 2.47–2.86 Å
Cr ×1; neighbours 6 O at 1.91–2.01 Å
Te ×1; neighbours 6 O at 1.87–1.94 Å
O ×2; neighbours 1 Te at 1.87 Å, 1 Cr at 1.91 Å, 1 La at 2.47 Å
O ×2; neighbours 1 Te at 1.93 Å, 1 Cr at 2.00 Å, 2 La at 2.60–2.86 Å
O ×2; neighbours 1 Te at 1.94 Å, 1 Cr at 2.01 Å, 2 La at 2.70–2.74 Å
Volume 116.5 Å³ per formula unit, formation energy -19.84 eV per formula unit